Li3RF6, R = V, Cr, Mn and Fe, space group C2/c (No. 15) (calculated, from a machine-learned potential, ±0.7 kcal/mol per atom)

compound	a (Å)	b (Å)	c (Å)	β (°)	volume per formula unit (Å³)	R–F distance (Å)	formation energy from the elements (kcal/mol)
Li3VF6	14.191	8.579	10.020	96.6	101.0	1.90	-741
Li3CrF6	14.187	8.538	9.908	95.4	99.6	1.89	-725
Li3MnF6	14.243	8.500	10.152	98.3	101.4	1.84	-700
Li3FeF6	14.233	8.589	9.950	95.9	100.8	1.90	-686